CuMnP2O8 polymorphs (calculated, ±1.9 kcal/mol)

A) P2_1/m, 142.7 Å³ per formula unit, relative energy 4.6 kcal/mol
   Mn: 6 O at 1.86–2.34 Å
   Cu: 4 O at 1.80–1.84 Å
   P: 4 O at 1.51–1.56 Å
   O: 1 P at 1.51–1.56 Å, 0 to 1 Mn at 1.86–2.34 Å, 0 to 1 Cu at 1.80–1.84 Å
B) P1, 135.0 Å³ per formula unit, relative energy 0.0 kcal/mol
   Mn: 6 O at 1.80–1.99 Å
   Cu: 6 O at 1.89–2.38 Å
   P: 4 O at 1.47–1.58 Å
   O: 1 P at 1.47–1.58 Å, 0 to 1 Mn at 1.80–1.99 Å, 0 to 2 Cu at 1.89–2.38 Å

---

CuMoO4 polymorphs (±0.9 kcal/mol)

A) P-1, 75.7 Å³ per formula unit, energy above the lowest 3.1 kcal/mol
   Cu: 5 to 6 O at 1.90–2.44 Å
   Mo: 6 O at 1.69–2.48 Å
   O: 1 to 2 Mo at 1.69–2.48 Å, 1 to 2 Cu at 1.90–2.44 Å

B) P-1, 66.2 Å³ per formula unit, energy above the lowest 0.0 kcal/mol
   Cu: 6 O at 1.93–2.44 Å
   Mo: 6 O at 1.75–2.31 Å
   O: 1 to 2 Mo at 1.75–2.31 Å, 1 to 2 Cu at 1.93–2.44 Å

C) P-1, 86.1 Å³ per formula unit, energy above the lowest 3.5 kcal/mol
   Cu: 5 to 6 O at 1.91–2.35 Å
   Mo: 4 to 5 O at 1.71–2.72 Å
   O: 1 to 2 Mo at 1.71–2.72 Å, 1 to 2 Cu at 1.91–2.35 Å

---

CuN polymorphs (±7 meV/atom)

a) C2/m, 21.1 Å³ per formula unit, relative energy 0 meV/atom; a = 5.013 Å, b = 2.720 Å, c = 6.390 Å, β = 104.0 °
   Cu (0.115, 0.500, 0.844): 2 N at 2.07 Å
   N (0.029, 0.000, 0.593): 1 N at 1.16 Å, 2 Cu at 2.07 Å
b) Pm-3m, 17.6 Å³ per formula unit, relative energy 1023 meV/atom; a = 2.599 Å
   Cu (0.500, 0.500, 0.500): 8 N at 2.25 Å
   N (0.000, 0.000, 0.000): 8 Cu at 2.25 Å
c) F-43m, 21.5 Å³ per formula unit, relative energy 704 meV/atom; a = 4.414 Å
   Cu (0.000, 0.000, 0.000): 4 N at 1.91 Å
   N (0.250, 0.250, 0.250): 4 Cu at 1.91 Å
d) Fm-3m, 17.8 Å³ per formula unit, relative energy 628 meV/atom; a = 4.144 Å
   Cu (0.500, 0.000, 0.500): 6 N at 2.07 Å
   N (0.500, 0.500, 0.500): 6 Cu at 2.07 Å
e) Fmmm, 26.4 Å³ per formula unit, relative energy 183 meV/atom; a = 5.083 Å, b = 6.004 Å, c = 6.930 Å
   Cu (0.000, 0.250, 0.750): 2 N at 1.86 Å
   N (0.500, 0.000, 0.909): 1 N at 1.26 Å, 2 Cu at 1.86 Å